# Relaxed crystal structure (computed, ±5 kJ/mol per atom)

KSi
Space group P4/mmm (No. 123), 2 atoms in the conventional cell
Cell: a = 2.963 Å, c = 5.385 Å
K ×1 at 0.0000 0.0000 0.0000; neighbours 8 K at 2.96–4.19 Å, 8 Si at 3.41 Å
Si ×1 at 0.5000 0.5000 0.5000; neighbours 8 K at 3.41 Å
Volume 47.3 Å³ per formula unit, formation energy 112 kJ/mol
Same arrangement of atoms: RbGe


# Relaxed crystal structures (±1.2 kcal/mol per atom)

### KSi
Space group P-43n (No. 218), 64 atoms in the conventional cell
Cell: a = 12.492 Å
K ×24 at 0.5654 0.8361 0.6416; neighbours 6 Si at 3.30–3.56 Å, 9 K at 3.60–4.57 Å
K ×8 at 0.3330 0.3330 0.3330; neighbours 6 Si at 3.42–3.57 Å, 9 K at 3.60–4.57 Å
Si ×24 at 0.0632 0.4260 0.3178; neighbours 3 Si at 2.41–2.43 Å, 6 K at 3.30–3.57 Å
Si ×8 at 0.5684 0.5684 0.5684; neighbours 3 Si at 2.42 Å, 6 K at 3.42–3.47 Å
Volume 60.9 Å³ per formula unit, formation energy -4 kcal/mol

### K3Si
Space group Fm-3m (No. 225), 16 atoms in the conventional cell
Cell: a = 8.367 Å
K ×8 at 0.2500 0.2500 0.2500; neighbours 10 K at 3.62–4.18 Å, 4 Si at 3.62 Å
K ×4 at 0.5000 0.0000 0.0000; neighbours 8 K at 3.62 Å
Si ×4 at 0.0000 0.0000 0.0000; neighbours 8 K at 3.62 Å
Volume 146.4 Å³ per formula unit, formation energy 28 kcal/mol

### K4Si23
Space group Pm-3n (No. 223), 54 atoms in the conventional cell
Cell: a = 10.267 Å
K ×2 at 0.0000 0.0000 0.0000; neighbours 20 Si at 3.28–3.38 Å
K ×6 at 0.2500 0.5000 0.0000; neighbours 20 Si at 3.47–3.81 Å
Si ×6 at 0.2500 0.0000 0.5000; neighbours 4 Si at 2.40 Å, 4 K at 3.63 Å
Si ×16 at 0.1847 0.1847 0.1847; neighbours 4 Si at 2.32–2.37 Å, 4 K at 3.28–3.81 Å
Si ×24 at 0.0000 0.3068 0.1188; neighbours 4 Si at 2.37–2.44 Å, 3 K at 3.38–3.47 Å
Volume 541.2 Å³ per formula unit, formation energy -7 kcal/mol

### KTc2Si
Space group F-43m (No. 216), 16 atoms in the conventional cell
Cell: a = 6.402 Å
K ×4 at 0.7500 0.2500 0.2500; neighbours 10 Tc at 2.77–3.20 Å, 4 Si at 2.77 Å, 12 K at 4.53 Å
Si ×4 at 0.5000 0.5000 0.5000; neighbours 4 K at 2.77 Å, 10 Tc at 2.77–3.20 Å
Tc ×4 at 0.2500 0.7500 0.7500; neighbours 4 Tc at 2.77 Å, 4 Si at 2.77 Å, 6 K at 3.20 Å
Tc ×4 at 0.0000 0.0000 0.0000; neighbours 4 Tc at 2.77 Å, 4 K at 2.77 Å, 6 Si at 3.20 Å
Volume 65.6 Å³ per formula unit, formation energy 98 kcal/mol

### K3Sm
Space group I4/mmm (No. 139), 8 atoms in the conventional cell
Cell: a = 6.344 Å, c = 13.063 Å
K ×4 at 0.0000 0.5000 0.2500; neighbours 8 K at 4.49–4.55 Å, 4 Sm at 4.55 Å
K ×2 at 0.5000 0.5000 0.0000; neighbours 4 Sm at 4.49 Å, 8 K at 4.55 Å
Sm ×2 at 0.0000 0.0000 0.0000; neighbours 12 K at 4.49–4.55 Å
Volume 262.9 Å³ per formula unit, formation energy 20 kcal/mol

### KSm3
Space group I4/mmm (No. 139), 8 atoms in the conventional cell
Cell: a = 5.890 Å, c = 12.119 Å
K ×2 at 0.0000 0.0000 0.0000; neighbours 12 Sm at 4.16–4.23 Å
Sm ×4 at 0.5000 0.0000 0.7500; neighbours 8 Sm at 4.16–4.23 Å, 4 K at 4.23 Å
Sm ×2 at 0.0000 0.0000 0.5000; neighbours 4 K at 4.16 Å, 8 Sm at 4.23 Å
Volume 210.2 Å³ per formula unit, formation energy 32 kcal/mol

### KSmTe2
Space group R-3m (No. 166), 12 atoms in the conventional cell
Cell: a = 4.512 Å, c = 24.243 Å
K ×3 at 0.0000 0.0000 0.0000; neighbours 6 Te at 3.48 Å, 6 K at 4.51 Å, 6 Sm at 4.81 Å
Sm ×3 at 0.6667 0.3333 0.8333; neighbours 6 Te at 3.13 Å, 6 Sm at 4.51 Å, 6 K at 4.81 Å
Te ×6 at 0.0000 0.0000 0.7619; neighbours 3 Sm at 3.13 Å, 3 K at 3.48 Å
Volume 142.5 Å³ per formula unit, formation energy -150 kcal/mol

### K4Sn9
Space group P2_1/c (No. 14), 52 atoms in the conventional cell
Cell: a = 14.107 Å, b = 8.282 Å, c = 16.172 Å, β = 95.66 °
K ×4 at 0.1115 0.9670 0.1418; neighbours 8 Sn at 3.56–4.23 Å, 5 K at 4.27–4.87 Å
K ×4 at 0.0104 0.5621 0.8860; neighbours 7 Sn at 3.42–3.94 Å, 4 K at 3.87–4.71 Å
K ×4 at 0.5717 0.4254 0.2583; neighbours 9 Sn at 3.50–4.05 Å, 5 K at 4.34–4.62 Å
K ×4 at 0.3351 0.5702 0.0534; neighbours 10 Sn at 3.50–4.19 Å, 3 K at 4.34–4.87 Å
Sn ×4 at 0.5730 0.7510 0.0892; neighbours 4 Sn at 2.96–3.01 Å, 4 K at 3.65–3.84 Å
Sn ×4 at 0.6811 0.8169 0.2545; neighbours 5 Sn at 2.93–3.23 Å, 3 K at 3.59–3.77 Å
Sn ×4 at 0.8267 0.1070 0.0704; neighbours 5 Sn at 2.92–3.28 Å, 4 K at 3.60–4.23 Å
Sn ×4 at 0.7525 0.9329 0.6442; neighbours 4 Sn at 2.93–3.01 Å, 4 K at 3.50–3.88 Å
Sn ×4 at 0.2085 0.6156 0.2546; neighbours 4 Sn at 2.92–2.99 Å, 4 K at 3.63–4.05 Å
Sn ×4 at 0.1486 0.2369 0.9767; neighbours 4 Sn at 2.92–2.99 Å, 4 K at 3.55–3.93 Å
Sn ×4 at 0.6701 0.9348 0.9654; neighbours 4 Sn at 2.96–3.01 Å, 4 K at 3.68–4.19 Å
Sn ×4 at 0.1091 0.3167 0.2978; neighbours 5 Sn at 2.92–3.28 Å, 4 K at 3.42–3.84 Å
Sn ×4 at 0.6199 0.0982 0.1212; neighbours 5 Sn at 2.98–3.23 Å, 3 K at 3.61–4.03 Å
Volume 470.0 Å³ per formula unit, formation energy -63 kcal/mol